Crystal structures (calculated, ±5 kJ/mol per atom)

### Nb2Ge2O7
Space group P1 (No. 1), 22 atoms in the conventional cell
Cell: a = 3.962 Å, b = 5.636 Å, c = 13.200 Å, α = 88.44 °, β = 82.78 °, γ = 89.84 °
Nb ×1 at 0.9266 0.9963 0.1162; neighbours 6 O at 1.81–2.37 Å
Nb ×1 at 0.8134 0.4679 0.3218; neighbours 6 O at 1.80–2.17 Å
Nb ×1 at 0.1791 0.0032 0.6744; neighbours 6 O at 1.85–2.14 Å
Nb ×1 at 0.0633 0.4947 0.8833; neighbours 6 O at 1.81–2.29 Å
Ge ×1 at 0.8016 0.4574 0.5621; neighbours 2 O at 1.90–1.93 Å
Ge ×1 at 0.3444 0.5624 0.1053; neighbours 3 O at 1.91–2.10 Å
Ge ×1 at 0.6144 0.0577 0.8671; neighbours 3 O at 1.97–2.13 Å
Ge ×1 at 0.1674 0.9620 0.4163; neighbours 3 O at 1.90–2.11 Å
O ×1 at 0.9843 0.2213 0.0154; neighbours 2 Nb at 1.81–2.29 Å
O ×1 at 0.9014 0.1686 0.2307; neighbours 2 Nb at 1.81–2.10 Å
O ×1 at 0.9441 0.6542 0.1909; neighbours 1 Ge at 1.91 Å, 2 Nb at 2.01–2.15 Å
O ×1 at 0.8369 0.2524 0.4465; neighbours 2 Ge at 1.93–2.11 Å, 1 Nb at 2.03 Å
O ×1 at 0.8264 0.7291 0.4069; neighbours 1 Nb at 1.88 Å, 1 Ge at 1.90 Å
O ×1 at 0.5596 0.4111 0.8832; neighbours 1 Ge at 2.02 Å, 2 Nb at 2.02–2.05 Å
O ×1 at 0.6416 0.0146 0.7066; neighbours 2 Nb at 1.93–2.12 Å, 1 Ge at 2.13 Å
O ×1 at 0.4455 0.9078 0.1098; neighbours 2 Nb at 1.98–2.11 Å, 1 Ge at 1.99 Å
O ×1 at 0.3630 0.4616 0.3132; neighbours 2 Nb at 1.80–2.17 Å
O ×1 at 0.1775 0.2964 0.6081; neighbours 1 Nb at 1.85 Å, 1 Ge at 1.90 Å
O ×1 at 0.0986 0.6985 0.7745; neighbours 2 Nb at 1.81–2.14 Å
O ×1 at 0.0543 0.6985 0.9940; neighbours 2 Nb at 1.88–2.37 Å, 1 Ge at 2.10 Å
O ×1 at 0.1793 0.8365 0.5560; neighbours 1 Nb at 1.85 Å, 1 Ge at 1.96 Å
O ×1 at 0.0773 0.1686 0.8177; neighbours 1 Ge at 1.97 Å, 2 Nb at 2.05–2.12 Å
Volume 146.2 Å³ per formula unit, formation energy -2352 kJ/mol

### NbGeP3O12
Space group R3c (No. 161), 102 atoms in the conventional cell
Cell: a = 8.430 Å, c = 21.540 Å
Nb ×6 at 0.6667 0.3333 0.9707; neighbours 6 O at 1.92–1.96 Å
Ge ×6 at 0.6667 0.3333 0.6890; neighbours 6 O at 1.84–1.86 Å
P ×18 at 0.6256 0.6898 0.9174; neighbours 4 O at 1.50–1.55 Å
O ×18 at 0.5376 0.7180 0.9745; neighbours 1 P at 1.51 Å, 1 Ge at 1.86 Å
O ×18 at 0.8064 0.9789 0.6932; neighbours 1 P at 1.52 Å, 1 Nb at 1.96 Å
O ×18 at 0.7183 0.1931 0.7418; neighbours 1 P at 1.50 Å, 1 Ge at 1.84 Å
O ×18 at 0.6502 0.5208 0.9254; neighbours 1 P at 1.55 Å, 1 Nb at 1.92 Å
Volume 221.0 Å³ per formula unit, formation energy -4074 kJ/mol
Same arrangement of atoms: ZrNbP3O12, MgHfS3O12, SnTaP3O12, HfNbP3O12

### NbRhGe
Space group F-43m (No. 216), 12 atoms in the conventional cell
Cell: a = 6.020 Å
Nb ×4 at 0.7500 0.7500 0.2500; neighbours 4 Rh at 2.61 Å, 4 Ge at 2.61 Å
Ge ×4 at 0.0000 0.5000 0.5000; neighbours 4 Nb at 2.61 Å, 6 Rh at 3.01 Å
Rh ×4 at 0.0000 0.0000 0.5000; neighbours 4 Nb at 2.61 Å, 6 Ge at 3.01 Å
Volume 54.5 Å³ per formula unit, formation energy 23 kJ/mol
Same arrangement of atoms: MnNiSb, HfPtGe, MnCoTe, FeZnPb